## Crystal structures (calculated, machine-learned potential, ±0.03 eV/atom)

### Rb3ZnBr5
Space group Pnma (No. 62), 36 atoms in the conventional cell
Cell: a = 8.933 Å, b = 10.394 Å, c = 13.202 Å
Rb ×8 at 0.9114 0.5182 0.6712
Rb ×4 at 0.5853 0.2500 0.4531
Zn ×4 at 0.6898 0.2500 0.8917
Br ×4 at 0.6639 0.7500 0.7353
Br ×8 at 0.3138 0.0547 0.5639
Br ×4 at 0.8679 0.7500 0.2147
Br ×4 at 0.5386 0.7500 0.0108
Volume 306.4 Å³ per formula unit, formation energy -1.755 eV/atom

---

### RuRe2Br
Space group Fm-3m (No. 225), 16 atoms in the conventional cell
Cell: a = 6.207 Å
Re ×8 at 0.7500 0.7500 0.2500
Ru ×4 at 0.0000 0.0000 0.5000
Br ×4 at 0.5000 0.0000 0.5000
Volume 59.8 Å³ per formula unit, formation energy 1.221 eV/atom

---

### RuReBr
Space group F-43m (No. 216), 12 atoms in the conventional cell
Cell: a = 6.032 Å
Re ×4 at 0.0000 0.0000 0.0000
Ru ×4 at 0.2500 0.2500 0.7500
Br ×4 at 0.5000 0.0000 0.0000
Volume 54.9 Å³ per formula unit, formation energy 1.446 eV/atom

---

### Re3S4Br3
Space group P-1 (No. 2), 40 atoms in the conventional cell
Cell: a = 8.834 Å, b = 8.947 Å, c = 12.313 Å, α = 80.63 °, β = 82.86 °, γ = 81.81 °
Re ×2 at 0.6987 0.4788 0.9398
Re ×2 at 0.4701 0.7092 0.9344
Re ×2 at 0.4410 0.4428 0.8771
Re ×2 at 0.8915 0.1900 0.4988
Re ×2 at 0.8226 0.9173 0.5090
Re ×2 at 0.9844 0.9832 0.6585
S ×2 at 0.6078 0.6195 0.7726
S ×2 at 0.9406 0.7708 0.3674
S ×2 at 0.6441 0.2352 0.8917
S ×2 at 0.2799 0.9301 0.3512
S ×2 at 0.2486 0.8742 0.6361
S ×2 at 0.2394 0.6503 0.8785
S ×2 at 0.9267 0.7286 0.6531
S ×2 at 0.7164 0.7196 0.9943
Br ×2 at 0.6359 0.6347 0.2890
Br ×2 at 0.9680 0.9660 0.8624
Br ×2 at 0.5812 0.8034 0.5176
Br ×2 at 0.9672 0.4223 0.8595
Br ×2 at 0.4209 0.9799 0.8480
Br ×2 at 0.7484 0.4402 0.5259
Volume 236.3 Å³ per formula unit, formation energy -0.409 eV/atom

---

### Re3Se2Br5
Space group P1 (No. 1), 40 atoms in the conventional cell
Cell: a = 9.270 Å, b = 9.391 Å, c = 13.114 Å, α = 83.23 °, β = 82.53 °, γ = 83.20 °
Re ×1 at 0.9359 0.9207 0.8926
Re ×1 at 0.1888 0.9557 0.9480
Re ×1 at 0.0051 0.8099 0.0741
Re ×1 at 0.4051 0.6800 0.5098
Re ×1 at 0.6828 0.5860 0.5065
Re ×1 at 0.5276 0.5065 0.3733
Re ×1 at 0.4952 0.4880 0.6550
Re ×1 at 0.3467 0.4143 0.5137
Re ×1 at 0.6138 0.3202 0.5137
Re ×1 at 0.9852 0.1766 0.9350
Re ×1 at 0.8025 0.0287 0.0621
Re ×1 at 0.0564 0.0626 0.1158
Se ×1 at 0.8809 0.9221 0.2311
Se ×1 at 0.2461 0.8496 0.1225
Se ×1 at 0.5593 0.7386 0.6396
Se ×1 at 0.1326 0.7177 0.9107
Se ×1 at 0.2678 0.5989 0.3766
Se ×1 at 0.7603 0.3959 0.6431
Se ×1 at 0.8601 0.2671 0.0968
Se ×1 at 0.5733 0.4740 0.1874
Br ×1 at 0.4485 0.9138 0.8695
Br ×1 at 0.8575 0.8266 0.7423
Br ×1 at 0.2614 0.9221 0.5074
Br ×1 at 0.5870 0.7804 0.3623
Br ×1 at 0.7541 0.7771 0.0130
Br ×1 at 0.9140 0.7017 0.4879
Br ×1 at 0.2189 0.5879 0.6572
Br ×1 at 0.9702 0.4265 0.8453
Br ×1 at 0.4721 0.4663 0.8483
Br ×1 at 0.3493 0.4761 0.1277
Br ×1 at 0.9997 0.5620 0.1675
Br ×1 at 0.8002 0.4106 0.3702
Br ×1 at 0.1294 0.2885 0.5113
Br ×1 at 0.2341 0.2124 0.9859
Br ×1 at 0.4327 0.2224 0.6600
Br ×1 at 0.7370 0.1431 0.8796
Br ×1 at 0.7146 0.0729 0.4864
Br ×1 at 0.1397 0.1584 0.2644
Br ×1 at 0.1110 0.0669 0.7668
Br ×1 at 0.5432 0.0716 0.1394
Volume 279.5 Å³ per formula unit, formation energy -0.380 eV/atom

---

### Re3Se7Br7
Space group P31c (No. 159), 68 atoms in the conventional cell
Cell: a = 9.439 Å, c = 23.234 Å
Re ×6 at 0.8497 0.0296 0.4207
Re ×6 at 0.6358 0.4837 0.6602
Se ×2 at 0.0000 0.0000 0.0019
Se ×6 at 0.4482 0.2958 0.7360
Se ×6 at 0.9462 0.6701 0.6466
Se ×2 at 0.6667 0.3333 0.5790
Se ×6 at 0.2180 0.0363 0.8447
Se ×6 at 0.0548 0.3361 0.4340
Br ×6 at 0.5624 0.9082 0.8632
Br ×6 at 0.1038 0.4263 0.7197
Br ×6 at 0.3667 0.3261 0.5018
Br ×6 at 0.3385 0.9545 0.5808
Br ×2 at 0.0000 0.0000 0.7493
Br ×2 at 0.6667 0.3333 0.8317
Volume 448.1 Å³ per formula unit, formation energy -0.335 eV/atom

* * *

## Crystal structure (±0.7 kcal/mol per atom)

### Re3Se2Br5
Space group P1 (No. 1), 40 atoms in the conventional cell
Cell: a = 9.153 Å, b = 9.287 Å, c = 12.924 Å, α = 83.48 °, β = 84.32 °, γ = 82.53 °
Re ×1 at 0.0789 0.0567 0.1130; neighbours 4 Br at 2.47–2.62 Å, 1 Se at 2.48 Å, 4 Re at 2.61–2.64 Å
Re ×1 at 0.0334 0.8072 0.0546; neighbours 2 Se at 2.47 Å, 3 Br at 2.50–2.63 Å, 4 Re at 2.60–2.64 Å
Re ×1 at 0.1906 0.9801 0.9305; neighbours 3 Se at 2.48–2.51 Å, 2 Br at 2.50–2.62 Å, 4 Re at 2.60–2.63 Å
Re ×1 at 0.3137 0.6046 0.4988; neighbours 3 Br at 2.50–2.55 Å, 2 Se at 2.51 Å, 4 Re at 2.61 Å
Re ×1 at 0.4132 0.3268 0.5065; neighbours 2 Se at 2.47 Å, 3 Br at 2.48–2.62 Å, 4 Re at 2.60–2.66 Å
Re ×1 at 0.4845 0.4898 0.6456; neighbours 2 Se at 2.47 Å, 3 Br at 2.50–2.62 Å, 4 Re at 2.60–2.66 Å
Re ×1 at 0.5119 0.5081 0.3552; neighbours 2 Se at 2.47 Å, 3 Br at 2.51–2.62 Å, 4 Re at 2.60–2.66 Å
Re ×1 at 0.5830 0.6712 0.4944; neighbours 2 Se at 2.47 Å, 3 Br at 2.48–2.63 Å, 4 Re at 2.60–2.66 Å
Re ×1 at 0.6828 0.3935 0.5020; neighbours 3 Br at 2.50–2.56 Å, 2 Se at 2.51 Å, 4 Re at 2.61 Å
Re ×1 at 0.8134 0.0206 0.0657; neighbours 1 Se at 2.48 Å, 4 Br at 2.49–2.62 Å, 4 Re at 2.61–2.64 Å
Re ×1 at 0.9724 0.1936 0.9411; neighbours 2 Se at 2.47 Å, 3 Br at 2.50–2.62 Å, 4 Re at 2.60–2.64 Å
Re ×1 at 0.9282 0.9445 0.8836; neighbours 3 Se at 2.47–2.51 Å, 2 Br at 2.48–2.61 Å, 4 Re at 2.60–2.63 Å
Se ×1 at 0.0802 0.1111 0.7705; neighbours 3 Re at 2.47–2.51 Å
Se ×1 at 0.1399 0.7438 0.8791; neighbours 3 Re at 2.48–2.51 Å
Se ×1 at 0.2559 0.4439 0.3683; neighbours 3 Re at 2.47–2.51 Å
Se ×1 at 0.2799 0.8512 0.0973; neighbours 3 Re at 2.47–2.50 Å
Se ×1 at 0.3906 0.7526 0.6310; neighbours 3 Re at 2.47–2.52 Å
Se ×1 at 0.6056 0.2452 0.3702; neighbours 3 Re at 2.47–2.51 Å
Se ×1 at 0.7239 0.1505 0.9014; neighbours 3 Re at 2.47–2.51 Å
Se ×1 at 0.7405 0.5543 0.6327; neighbours 3 Re at 2.47–2.51 Å
Br ×1 at 0.0719 0.5482 0.1333; neighbours 1 Re at 2.50 Å
Br ×1 at 0.1781 0.1328 0.2666; neighbours 1 Re at 2.47 Å
Br ×1 at 0.0633 0.7474 0.4942; neighbours 1 Re at 2.50 Å
Br ×1 at 0.2128 0.4292 0.6474; neighbours 3 Re at 2.55–2.62 Å
Br ×1 at 0.2336 0.2280 0.9940; neighbours 3 Re at 2.55–2.62 Å
Br ×1 at 0.2997 0.0960 0.5229; neighbours 1 Re at 2.48 Å
Br ×1 at 0.4078 0.7847 0.3511; neighbours 3 Re at 2.55–2.62 Å
Br ×1 at 0.5588 0.0463 0.1555; neighbours 1 Re at 2.49 Å
Br ×1 at 0.4630 0.4726 0.8410; neighbours 1 Re at 2.50 Å
Br ×1 at 0.5330 0.5247 0.1595; neighbours 1 Re at 2.51 Å
Br ×1 at 0.4467 0.9547 0.8408; neighbours 1 Re at 2.50 Å
Br ×1 at 0.5895 0.2131 0.6493; neighbours 3 Re at 2.55–2.62 Å
Br ×1 at 0.6964 0.9022 0.4778; neighbours 1 Re at 2.48 Å
Br ×1 at 0.7675 0.7758 0.0101; neighbours 3 Re at 2.56–2.61 Å
Br ×1 at 0.7837 0.5689 0.3529; neighbours 3 Re at 2.56–2.63 Å
Br ×1 at 0.8563 0.2639 0.1247; neighbours 3 Re at 2.55–2.62 Å
Br ×1 at 0.9335 0.2511 0.5054; neighbours 1 Re at 2.50 Å
Br ×1 at 0.8274 0.8664 0.7304; neighbours 1 Re at 2.48 Å
Br ×1 at 0.9224 0.8909 0.2365; neighbours 3 Re at 2.56–2.63 Å
Br ×1 at 0.9321 0.4537 0.8653; neighbours 1 Re at 2.50 Å
Volume 269.6 Å³ per formula unit, formation energy -107 kcal/mol